## Relaxed crystal structures (calculated, ±0.05 eV per atom)

Mg4Zn11Al
Space group P-6m2 (No. 187), 16 atoms in the conventional cell
Cell: a = 5.049 Å, c = 12.622 Å
Mg ×2; neighbours 10 Zn at 2.87–3.03 Å, 3 Mg at 3.02 Å
Mg ×2; neighbours 4 Mg at 2.84–3.02 Å, 6 Zn at 2.86–2.92 Å
Al ×1; neighbours 9 Zn at 2.84–2.92 Å
Zn ×2; neighbours 4 Zn at 2.70–2.92 Å, 6 Mg at 2.92–3.03 Å
Zn ×2; neighbours 7 Zn at 2.49–2.79 Å, 1 Mg at 2.87 Å
Zn ×1; neighbours 6 Zn at 2.84 Å, 3 Al at 2.92 Å
Zn ×6; neighbours 8 Zn at 2.52–2.92 Å, 1 Al at 2.84 Å, 3 Mg at 2.86–3.03 Å
Volume 278.7 Å³ per formula unit, formation energy 0.98 eV per formula unit

---

YbCu4Ga8
Space group I4/mmm (No. 139), 78 atoms in the conventional cell
Cell: a = 8.918 Å, c = 15.457 Å
Yb ×2; neighbours 12 Ga at 3.12 Å, 8 Cu at 3.45 Å
Yb ×4; neighbours 12 Ga at 3.11–3.42 Å, 8 Cu at 3.17–3.35 Å
Ga ×16; neighbours 3 Cu at 2.61–2.64 Å, 7 Ga at 2.72–3.02 Å, 1 Yb at 3.11 Å
Ga ×16; neighbours 2 Cu at 2.60 Å, 7 Ga at 2.64–2.89 Å, 2 Yb at 3.13–3.31 Å
Ga ×8; neighbours 2 Cu at 2.61 Å, 8 Ga at 2.64–2.84 Å, 2 Yb at 3.42 Å
Ga ×8; neighbours 7 Ga at 2.68–3.02 Å, 6 Cu at 2.73–2.91 Å, 1 Yb at 3.12 Å
Cu ×8; neighbours 6 Cu at 2.54–2.66 Å, 4 Ga at 2.64–2.91 Å, 2 Yb at 3.17 Å
Cu ×16; neighbours 3 Cu at 2.52–2.54 Å, 7 Ga at 2.60–2.73 Å, 2 Yb at 3.35–3.45 Å
Volume 204.9 Å³ per formula unit, formation energy -2.27 eV per formula unit